Relaxed crystal structure (computed, from a machine-learned potential, ±0.7 kcal/mol per atom)

### Ba6MgSc2C2O6F14
Space group P1 (No. 1), 31 atoms in the conventional cell
Cell: a = 6.616 Å, b = 8.692 Å, c = 8.699 Å, α = 79.35 °, β = 86.14 °, γ = 86.04 °
Ba ×1 at 0.7281 0.1360 0.6314; neighbours 7 F at 2.67–3.00 Å, 3 O at 2.78–3.42 Å
Ba ×1 at 0.2614 0.3691 0.8568; neighbours 7 F at 2.67–3.04 Å, 3 O at 2.73–3.34 Å
Ba ×1 at 0.7293 0.6314 0.1352; neighbours 7 F at 2.67–3.01 Å, 3 O at 2.77–3.46 Å
Ba ×1 at 0.1494 0.8318 0.8311; neighbours 7 F at 2.63–2.82 Å, 1 O at 3.25 Å
Ba ×1 at 0.8470 0.1429 0.1434; neighbours 9 F at 2.58–2.94 Å, 1 O at 3.54 Å
Ba ×1 at 0.2630 0.8557 0.3691; neighbours 7 F at 2.67–3.05 Å, 3 O at 2.73–3.29 Å
Mg ×1 at 0.4543 0.0056 0.0056; neighbours 3 F at 1.94–2.06 Å
Sc ×1 at 0.7010 0.6963 0.6959; neighbours 5 F at 2.04–2.12 Å, 2 O at 2.20 Å
Sc ×1 at 0.2885 0.2992 0.2996; neighbours 5 F at 2.02–2.16 Å, 2 O at 2.20 Å
C ×1 at 0.7106 0.5018 0.5010; neighbours 3 O at 1.26–1.30 Å
C ×1 at 0.2643 0.4937 0.4947; neighbours 3 O at 1.26–1.30 Å
O ×1 at 0.7423 0.4077 0.4069; neighbours 1 C at 1.26 Å, 3 Ba at 2.77–3.54 Å
O ×1 at 0.2804 0.3430 0.5415; neighbours 1 C at 1.30 Å, 1 Sc at 2.20 Å, 2 Ba at 2.79–3.42 Å
O ×1 at 0.6966 0.4551 0.6517; neighbours 1 C at 1.30 Å, 1 Sc at 2.20 Å, 2 Ba at 2.80–3.34 Å
O ×1 at 0.6912 0.6525 0.4544; neighbours 1 C at 1.30 Å, 1 Sc at 2.21 Å, 2 Ba at 2.81–3.29 Å
O ×1 at 0.2395 0.5883 0.5892; neighbours 1 C at 1.26 Å, 3 Ba at 2.73–3.25 Å
O ×1 at 0.2758 0.5405 0.3441; neighbours 1 C at 1.30 Å, 1 Sc at 2.20 Å, 2 Ba at 2.78–3.46 Å
F ×1 at 0.6018 0.9184 0.1898; neighbours 1 Mg at 1.94 Å, 3 Ba at 2.58–2.69 Å
F ×1 at 0.7505 0.8511 0.8502; neighbours 1 Sc at 2.12 Å, 3 Ba at 2.63–2.84 Å
F ×1 at 0.2729 0.1390 0.1395; neighbours 1 Mg at 2.06 Å, 1 Sc at 2.16 Å, 3 Ba at 2.81–2.87 Å
F ×1 at 0.6012 0.1902 0.9187; neighbours 1 Mg at 1.94 Å, 3 Ba at 2.58–2.70 Å
F ×1 at 0.4790 0.8626 0.6194; neighbours 1 Sc at 2.04 Å, 3 Ba at 2.70–3.00 Å
F ×1 at 0.5070 0.3805 0.1373; neighbours 1 Sc at 2.02 Å, 3 Ba at 2.71–3.04 Å
F ×1 at 0.9196 0.5792 0.8498; neighbours 1 Sc at 2.12 Å, 3 Ba at 2.73–2.81 Å
F ×1 at 0.4797 0.6192 0.8616; neighbours 1 Sc at 2.04 Å, 3 Ba at 2.70–3.01 Å
F ×1 at 0.9192 0.8492 0.5784; neighbours 1 Sc at 2.11 Å, 3 Ba at 2.73–2.82 Å
F ×1 at 0.0659 0.1424 0.3985; neighbours 1 Sc at 2.11 Å, 3 Ba at 2.73–2.91 Å
F ×1 at 0.0033 0.1412 0.8415; neighbours 4 Ba at 2.67–2.81 Å
F ×1 at 0.0039 0.8415 0.1411; neighbours 4 Ba at 2.67–2.82 Å
F ×1 at 0.0650 0.3979 0.1427; neighbours 1 Sc at 2.11 Å, 3 Ba at 2.73–2.90 Å
F ×1 at 0.5085 0.1370 0.3797; neighbours 1 Sc at 2.02 Å, 3 Ba at 2.71–3.05 Å
Volume 489.6 Å³ per formula unit, formation energy -2459 kcal/mol

* * *

Relaxed crystal structure (±0.03 eV/atom)

### VOF2
Space group P1 (No. 1), 24 atoms in the conventional cell
Cell: a = 5.090 Å, b = 5.101 Å, c = 13.117 Å, α = 90.15 °, β = 90.19 °, γ = 119.72 °
V ×1; neighbours 2 O at 1.63–2.11 Å, 4 F at 1.88–1.97 Å
V ×1; neighbours 2 O at 1.62–1.97 Å, 4 F at 1.92–2.00 Å
V ×1; neighbours 2 O at 1.63–1.98 Å, 4 F at 1.89–2.07 Å
V ×1; neighbours 2 O at 1.64 Å, 4 F at 1.87–2.07 Å
V ×1; neighbours 4 F at 1.89–1.91 Å, 2 O at 1.99–2.01 Å
V ×1; neighbours 2 O at 1.62–2.15 Å, 4 F at 1.91–1.95 Å
O ×1; neighbours 2 V at 1.64–1.98 Å
O ×1; neighbours 2 V at 1.63–1.97 Å
O ×1; neighbours 2 V at 1.64–2.11 Å
O ×1; neighbours 2 V at 1.62–2.01 Å
O ×1; neighbours 2 V at 1.63–1.99 Å
O ×1; neighbours 2 V at 1.62–2.15 Å
F ×1; neighbours 2 V at 1.87–2.07 Å
F ×1; neighbours 2 V at 1.90–1.96 Å
F ×1; neighbours 2 V at 1.91–1.96 Å
F ×1; neighbours 2 V at 1.88–2.07 Å
F ×1; neighbours 2 V at 1.91–1.95 Å
F ×1; neighbours 2 V at 1.91–1.94 Å
F ×1; neighbours 2 V at 1.93–2.00 Å
F ×1; neighbours 2 V at 1.89–2.07 Å
F ×1; neighbours 2 V at 1.89–1.97 Å
F ×1; neighbours 2 V at 1.91–1.95 Å
F ×1; neighbours 2 V at 1.92 Å
F ×1; neighbours 2 V at 1.90–1.95 Å
Volume 49.3 Å³ per formula unit, formation energy -2.841 eV/atom